Relaxed crystal structures (calculated, ±0.05 eV per atom)

### Li6V3P8O29
Space group P1 (No. 1), 92 atoms in the conventional cell
Cell: a = 9.577 Å, b = 9.612 Å, c = 13.825 Å, α = 90.27 °, β = 90.88 °, γ = 119.85 °
Li: neighbours 3 to 5 O at 1.80–2.28 Å
V: neighbours 6 O at 1.76–2.05 Å
P: neighbours 4 O at 1.46–1.61 Å
O: neighbours 1 to 2 P at 1.46–1.61 Å, 0 to 2 Li at 1.80–2.28 Å, 0 to 1 V at 1.76–2.05 Å
Volume 551.8 Å³ per formula unit, formation energy -116.56 eV per formula unit

### LiCrNbO4
Space group Imm2 (No. 44), 28 atoms in the conventional cell
Cell: a = 5.871 Å, b = 6.005 Å, c = 8.547 Å
Li ×2 at 0.0000 0.5000 0.8620; neighbours 4 O at 1.95–2.07 Å
Li ×2 at 0.5000 0.5000 0.6237; neighbours 4 O at 1.94–2.02 Å
Nb ×4 at 0.2289 0.5000 0.2463; neighbours 6 O at 1.97–2.11 Å, 1 Nb at 2.69 Å
Cr ×4 at 0.5000 0.2514 0.0046; neighbours 6 O at 1.96–2.02 Å
O ×4 at 0.2700 0.5000 0.0170; neighbours 1 Nb at 1.97 Å, 2 Cr at 2.02 Å, 1 Li at 2.07 Å
O ×4 at 0.7760 0.5000 0.4830; neighbours 2 Cr at 2.01 Å, 1 Li at 2.02 Å, 1 Nb at 2.02 Å
O ×4 at 0.5000 0.2690 0.2338; neighbours 1 Li at 1.95 Å, 1 Cr at 1.96 Å, 2 Nb at 2.11 Å
O ×4 at 0.0000 0.7559 0.2724; neighbours 1 Li at 1.94 Å, 1 Cr at 1.98 Å, 2 Nb at 2.05 Å
Volume 75.3 Å³ per formula unit, formation energy -17.49 eV per formula unit

### VPtSi
Space group F-43m (No. 216), 12 atoms in the conventional cell
Cell: a = 5.772 Å
V ×4 at 0.5000 0.5000 0.5000; neighbours 4 Pt at 2.50 Å, 6 Si at 2.89 Å
Si ×4 at 0.0000 0.5000 0.5000; neighbours 4 Pt at 2.50 Å, 6 V at 2.89 Å
Pt ×4 at 0.7500 0.2500 0.2500; neighbours 4 Si at 2.50 Å, 4 V at 2.50 Å
Volume 48.1 Å³ per formula unit, formation energy -1.26 eV per formula unit
Same arrangement of atoms: RhHgP, MnCoSb, HfCoSb, CrMnRe

### Rb3PbO3
Space group Cm (No. 8), 28 atoms in the conventional cell
Cell: a = 7.515 Å, b = 12.038 Å, c = 7.335 Å, β = 98.26 °
Rb ×2 at 0.8057 0.5000 0.6541; neighbours 6 O at 2.71–3.76 Å
Rb ×4 at 0.9630 0.2117 0.4826; neighbours 4 O at 2.73–2.88 Å
Rb ×4 at 0.0232 0.7544 0.9645; neighbours 5 O at 2.75–3.26 Å
Rb ×2 at 0.1523 0.5000 0.3652; neighbours 5 O at 2.77–3.05 Å
Pb ×2 at 0.6901 0.5000 0.1673; neighbours 4 O at 2.04–2.11 Å
Pb ×2 at 0.2526 0.5000 0.8723; neighbours 3 O at 2.14–2.30 Å
O ×2 at 0.5603 0.5000 0.8919; neighbours 2 Pb at 2.11–2.30 Å, 3 Rb at 2.71–3.02 Å
O ×4 at 0.8353 0.6447 0.2057; neighbours 1 Pb at 2.05 Å, 5 Rb at 2.73–3.76 Å
O ×4 at 0.1879 0.6375 0.6911; neighbours 1 Pb at 2.14 Å, 6 Rb at 2.78–3.29 Å
O ×2 at 0.5202 0.5000 0.3615; neighbours 1 Pb at 2.04 Å, 4 Rb at 2.75–2.81 Å
Volume 164.2 Å³ per formula unit, formation energy -9.46 eV per formula unit

Relaxed crystal structure (±0.03 eV/atom)

### AuNCl3
Space group P2_1/c (No. 14), 20 atoms in the conventional cell
Cell: a = 5.174 Å, b = 13.476 Å, c = 7.461 Å, β = 115.68 °
Au ×4 at 0.6623 0.6238 0.1742; neighbours 1 N at 1.98 Å, 4 Cl at 2.28–2.96 Å
N ×4 at 0.0821 0.6181 0.2617; neighbours 1 Cl at 1.70 Å, 1 Au at 1.98 Å
Cl ×4 at 0.6600 0.7850 0.0794; neighbours 1 Au at 2.28 Å
Cl ×4 at 0.1384 0.6283 0.0549; neighbours 1 N at 1.70 Å, 2 Au at 2.46–2.96 Å
Cl ×4 at 0.6679 0.4635 0.2761; neighbours 1 Au at 2.29 Å
Volume 117.2 Å³ per formula unit, formation energy 0.496 eV/atom